Relaxed crystal structures (computed, machine-learned potential, ±0.07 eV per atom)

### LiFeH2P3O10
Space group P2_1/c (No. 14), 68 atoms in the conventional cell
Cell: a = 8.333 Å, b = 11.432 Å, c = 9.497 Å, β = 115.98 °
Li ×4 at 0.2290 0.8662 0.8259; neighbours 4 O at 1.94–2.11 Å
Fe ×4 at 0.0797 0.1105 0.7916; neighbours 6 O at 2.00–2.41 Å
P ×4 at 0.3598 0.0267 0.6610; neighbours 4 O at 1.48–1.60 Å
P ×4 at 0.2565 0.5247 0.6352; neighbours 4 O at 1.49–1.59 Å
P ×4 at 0.1821 0.3853 0.8506; neighbours 4 O at 1.47–1.60 Å
H ×4 at 0.2252 0.8218 0.5004; neighbours 1 O at 0.98 Å
H ×4 at 0.9169 0.2697 0.5277; neighbours 1 O at 0.97 Å
O ×4 at 0.3535 0.9015 0.6992; neighbours 1 P at 1.48 Å, 1 Li at 1.94 Å
O ×4 at 0.4417 0.5775 0.7556; neighbours 2 P at 1.58 Å
O ×4 at 0.2618 0.5008 0.4835; neighbours 1 P at 1.49 Å, 1 Li at 2.07 Å, 1 Fe at 2.20 Å
O ×4 at 0.2397 0.1118 0.6839; neighbours 1 P at 1.48 Å, 1 Fe at 2.00 Å
O ×4 at 0.2409 0.4045 0.7124; neighbours 2 P at 1.59–1.60 Å
O ×4 at 0.3272 0.4652 0.9820; neighbours 2 P at 1.59 Å
O ×4 at 0.1161 0.6082 0.6313; neighbours 1 P at 1.50 Å, 1 Fe at 2.06 Å
O ×4 at 0.2044 0.2615 0.8968; neighbours 1 P at 1.47 Å, 1 Fe at 2.04 Å
O ×4 at 0.8625 0.2258 0.5835; neighbours 2 H at 0.97 Å, 1 Li at 2.11 Å, 1 Fe at 2.41 Å
O ×4 at 0.9976 0.9390 0.6981; neighbours 1 P at 1.49 Å, 1 Li at 1.96 Å, 1 Fe at 2.14 Å
Volume 203.3 Å³ per formula unit, formation energy -36.61 eV per formula unit

### K2MnTe2
Space group Ibam (No. 72), 20 atoms in the conventional cell
Cell: a = 7.404 Å, b = 14.070 Å, c = 6.851 Å
K ×8 at 0.3263 0.6437 0.5000; neighbours 6 Te at 3.48–3.95 Å, 2 Mn at 3.59 Å, 7 K at 4.28–4.79 Å
Mn ×4 at 0.0000 0.5000 0.7500; neighbours 4 Te at 2.75 Å, 2 Mn at 3.43 Å, 4 K at 3.59 Å
Te ×8 at 0.7035 0.8905 0.0000; neighbours 2 Mn at 2.75 Å, 6 K at 3.48–3.95 Å
Volume 178.4 Å³ per formula unit, formation energy -5.37 eV per formula unit

### EuWO2
Space group I-4m2 (No. 119), 32 atoms in the conventional cell
Cell: a = 6.122 Å, c = 12.292 Å
Eu ×8 at 0.5000 0.7466 0.6282; neighbours 6 O at 2.44–2.51 Å
W ×8 at 0.0000 0.2147 0.5820; neighbours 4 O at 2.13 Å, 3 W at 2.63–2.74 Å
O ×8 at 0.2020 0.0000 0.6745; neighbours 2 W at 2.13 Å, 3 Eu at 2.44–2.46 Å
O ×8 at 0.0000 0.6990 0.9261; neighbours 2 W at 2.13 Å, 3 Eu at 2.47–2.51 Å
Volume 57.6 Å³ per formula unit, formation energy -7.46 eV per formula unit
Same arrangement of atoms: CaWO2, SrWO2, LaWO2, NdWO2

### Tm11Sn10
Space group I4/mmm (No. 139), 84 atoms in the conventional cell
Cell: a = 11.414 Å, c = 16.587 Å
Tm ×16 at 0.7514 0.5000 0.3124; neighbours 7 Sn at 3.02–3.40 Å, 10 Tm at 3.60–4.51 Å
Tm ×8 at 0.6769 0.6769 0.5000; neighbours 7 Sn at 2.87–3.47 Å, 10 Tm at 3.81–4.06 Å
Tm ×4 at 0.5000 0.5000 0.1682; neighbours 9 Sn at 3.33–3.61 Å, 8 Tm at 3.74–3.93 Å
Tm ×16 at 0.8310 0.5000 0.1023; neighbours 7 Sn at 3.00–3.22 Å, 8 Tm at 3.39–4.06 Å
Sn ×8 at 0.5000 0.8560 0.5000; neighbours 8 Tm at 2.87–3.33 Å, 1 Sn at 3.29 Å
Sn ×4 at 0.5000 0.5000 0.3859; neighbours 9 Tm at 3.12–3.61 Å
Sn ×8 at 0.3704 0.3704 0.0000; neighbours 4 Sn at 2.96–3.16 Å, 7 Tm at 3.12–3.49 Å
Sn ×4 at 0.0000 0.5000 0.2500; neighbours 8 Tm at 3.02–3.12 Å
Sn ×16 at 0.7060 0.7060 0.1751; neighbours 2 Sn at 2.86–3.16 Å, 8 Tm at 3.00–3.47 Å
Volume 540.2 Å³ per formula unit, formation energy -17.59 eV per formula unit
Same arrangement of atoms: Nd11Sn10, Y11Sn10, Tb11Sn10, Sm11Sn10

### SmCrSb3
Space group Pbcm (No. 57), 20 atoms in the conventional cell
Cell: a = 12.801 Å, b = 6.123 Å, c = 6.024 Å
Sm ×4 at 0.1895 0.0040 0.2500; neighbours 9 Sb at 3.20–3.29 Å, 2 Cr at 3.51 Å, 4 Sm at 4.26–4.33 Å
Cr ×4 at 0.5947 0.2500 0.0000; neighbours 6 Sb at 2.69–2.73 Å, 2 Cr at 3.01 Å, 2 Sm at 3.51 Å
Sb ×4 at 0.9983 0.2500 0.0000; neighbours 4 Sb at 3.01–3.06 Å, 4 Sm at 3.24 Å
Sb ×4 at 0.4340 0.1096 0.2500; neighbours 4 Cr at 2.69 Å, 1 Sb at 3.13 Å, 1 Sm at 3.20 Å
Sb ×4 at 0.2746 0.4978 0.2500; neighbours 2 Cr at 2.73 Å, 1 Sb at 3.13 Å, 4 Sm at 3.20–3.29 Å
Volume 118.1 Å³ per formula unit, formation energy -2.95 eV per formula unit

### Li2CoAlO4
Space group P2_1/c (No. 14), 32 atoms in the conventional cell
Cell: a = 5.231 Å, b = 5.802 Å, c = 10.607 Å, β = 107.08 °
Li ×4 at 0.0699 0.8365 0.1933; neighbours 5 O at 1.95–2.10 Å
Li ×4 at 0.2990 0.6578 0.4307; neighbours 5 O at 1.98–2.08 Å
Al ×4 at 0.1766 0.3320 0.0607; neighbours 5 O at 1.77–1.95 Å
Co ×4 at 0.5717 0.6741 0.1807; neighbours 5 O at 1.81–2.10 Å
O ×4 at 0.0787 0.1707 0.1806; neighbours 1 Al at 1.77 Å, 3 Li at 1.95–1.98 Å, 1 Co at 1.98 Å
O ×4 at 0.1758 0.6438 0.0592; neighbours 2 Al at 1.81–1.91 Å, 2 Li at 2.01–2.03 Å, 1 Co at 2.10 Å
O ×4 at 0.3120 0.3142 0.4443; neighbours 1 Co at 1.81 Å, 1 Al at 1.81 Å, 3 Li at 2.00–2.10 Å
O ×4 at 0.4669 0.8466 0.3129; neighbours 2 Co at 1.91 Å, 1 Al at 1.95 Å, 2 Li at 2.04–2.09 Å
Volume 76.9 Å³ per formula unit, formation energy -18.41 eV per formula unit

### Ca3Bi2N4
Space group C2/c (No. 15), 36 atoms in the conventional cell
Cell: a = 10.867 Å, b = 11.709 Å, c = 5.226 Å, β = 99.10 °
Ca ×8 at 0.1101 0.9064 0.0684; neighbours 5 N at 2.36–2.67 Å
Ca ×4 at 0.5000 0.1878 0.7500; neighbours 4 N at 2.31–2.81 Å
Bi ×8 at 0.3117 0.8948 0.6589; neighbours 3 N at 2.18–2.22 Å
N ×8 at 0.6088 0.3857 0.5773; neighbours 1 Bi at 2.18 Å, 5 Ca at 2.39–2.81 Å
N ×8 at 0.3280 0.9200 0.0814; neighbours 2 Bi at 2.21 Å, 2 Ca at 2.31–2.36 Å
Volume 164.1 Å³ per formula unit, formation energy -2.23 eV per formula unit

### UH25C12NO8
Space group Pna2_1 (No. 33), 188 atoms in the conventional cell
Cell: a = 13.186 Å, b = 10.530 Å, c = 12.245 Å
U ×4 at 0.7996 0.3962 0.0000; neighbours 8 O at 1.79–2.49 Å
H ×4 at 0.7578 0.8378 0.0992; neighbours 1 C at 1.09 Å
H ×4 at 0.6397 0.7731 0.1439; neighbours 1 C at 1.09 Å
H ×4 at 0.7467 0.7631 0.2286; neighbours 1 C at 1.09 Å
H ×4 at 0.0461 0.2812 0.7251; neighbours 1 C at 1.09 Å
H ×4 at 0.0752 0.4455 0.7439; neighbours 1 C at 1.09 Å
H ×4 at 0.1234 0.3298 0.8354; neighbours 1 C at 1.09 Å
H ×4 at 0.6295 0.9899 0.0627; neighbours 1 C at 1.09 Å
H ×4 at 0.6646 0.0447 0.1944; neighbours 1 C at 1.09 Å
H ×4 at 0.5486 0.0949 0.1358; neighbours 1 C at 1.09 Å
H ×4 at 0.6015 0.2175 0.3518; neighbours 1 C at 1.09 Å
H ×4 at 0.4904 0.2346 0.2741; neighbours 1 C at 1.09 Å
H ×4 at 0.4552 0.1986 0.4689; neighbours 1 C at 1.09 Å
H ×4 at 0.5203 0.3371 0.5070; neighbours 1 C at 1.09 Å
H ×4 at 0.4070 0.3492 0.4297; neighbours 1 C at 1.09 Å
H ×4 at 0.4605 0.5266 0.3421; neighbours 1 C at 1.09 Å
H ×4 at 0.5334 0.5745 0.2287; neighbours 1 C at 1.09 Å
H ×4 at 0.3648 0.5181 0.1636; neighbours 1 C at 1.09 Å
H ×4 at 0.4498 0.4004 0.1157; neighbours 1 C at 1.09 Å
H ×4 at 0.3681 0.3687 0.2269; neighbours 1 C at 1.09 Å
H ×4 at 0.6679 0.5552 0.3265; neighbours 1 C at 1.08 Å
H ×4 at 0.6235 0.4753 0.4420; neighbours 1 C at 1.09 Å
H ×4 at 0.8096 0.4389 0.4048; neighbours 1 C at 1.09 Å
H ×4 at 0.7424 0.2937 0.4034; neighbours 1 C at 1.09 Å
H ×4 at 0.7790 0.3677 0.2792; neighbours 1 C at 1.09 Å
H ×4 at 0.6089 0.3763 0.2185; neighbours 1 N at 1.03 Å
C ×4 at 0.5362 0.2782 0.3377; neighbours 2 H at 1.09 Å, 1 N at 1.50 Å, 1 C at 1.51 Å
C ×4 at 0.4758 0.2936 0.4419; neighbours 3 H at 1.09 Å, 1 C at 1.51 Å
C ×4 at 0.4938 0.4948 0.2656; neighbours 2 H at 1.09 Å, 1 N at 1.49 Å, 1 C at 1.51 Å
C ×4 at 0.4150 0.4412 0.1885; neighbours 3 H at 1.09 Å, 1 C at 1.51 Å
C ×4 at 0.6550 0.4616 0.3608; neighbours 2 H at 1.08 Å, 1 N at 1.50 Å, 1 C at 1.51 Å
C ×4 at 0.7518 0.3844 0.3620; neighbours 3 H at 1.09 Å, 1 C at 1.51 Å
C ×4 at 0.7485 0.6358 0.0936; neighbours 2 O at 1.26 Å, 1 C at 1.50 Å
C ×4 at 0.9681 0.3700 0.8580; neighbours 2 O at 1.27 Å, 1 C at 1.50 Å
C ×4 at 0.6810 0.1818 0.0695; neighbours 2 O at 1.26 Å, 1 C at 1.50 Å
C ×4 at 0.7217 0.7609 0.1437; neighbours 3 H at 1.09 Å, 1 C at 1.50 Å
C ×4 at 0.0584 0.3561 0.7848; neighbours 3 H at 1.09 Å, 1 C at 1.50 Å
C ×4 at 0.6269 0.0704 0.1179; neighbours 3 H at 1.09 Å, 1 C at 1.50 Å
N ×4 at 0.5751 0.4008 0.2916; neighbours 1 H at 1.03 Å, 3 C at 1.49 Å
O ×4 at 0.8799 0.3645 0.1142; neighbours 1 U at 1.79 Å
O ×4 at 0.7185 0.4273 0.8863; neighbours 1 U at 1.79 Å
O ×4 at 0.8218 0.6264 0.0276; neighbours 1 C at 1.26 Å, 1 U at 2.47 Å
O ×4 at 0.6976 0.5376 0.1175; neighbours 1 C at 1.27 Å, 1 U at 2.47 Å
O ×4 at 0.9467 0.4771 0.8991; neighbours 1 C at 1.27 Å, 1 U at 2.45 Å
O ×4 at 0.9133 0.2747 0.8809; neighbours 1 C at 1.27 Å, 1 U at 2.45 Å
O ×4 at 0.6611 0.2933 0.1033; neighbours 1 C at 1.27 Å, 1 U at 2.47 Å
O ×4 at 0.7482 0.1682 0.9973; neighbours 1 C at 1.26 Å, 1 U at 2.49 Å
Volume 425.0 Å³ per formula unit, formation energy -31.37 eV per formula unit